Crystal structures (computed, ±0.03 eV/atom)

### NaEuP2O7
Space group P2_1/c (No. 14), 44 atoms in the conventional cell
Cell: a = 5.231 Å, b = 8.377 Å, c = 13.372 Å, β = 111.55 °
Na ×4 at 0.8615 0.3868 0.0771; neighbours 8 O at 2.21–2.92 Å
Eu ×4 at 0.5391 0.1991 0.2673; neighbours 9 O at 2.31–3.27 Å
P ×4 at 0.9200 0.9987 0.1818; neighbours 4 O at 1.50–1.59 Å
P ×4 at 0.7687 0.7445 0.0316; neighbours 4 O at 1.50–1.61 Å
O ×4 at 0.8107 0.9305 0.0622; neighbours 2 P at 1.59 Å
O ×4 at 0.2534 0.4242 0.2604; neighbours 1 P at 1.52 Å, 2 Eu at 2.39–2.63 Å, 1 Na at 2.57 Å
O ×4 at 0.8677 0.1749 0.1767; neighbours 1 P at 1.50 Å, 1 Na at 2.21 Å, 2 Eu at 2.45–3.27 Å
O ×4 at 0.2265 0.9603 0.2312; neighbours 1 P at 1.53 Å, 2 Eu at 2.50 Å, 1 Na at 2.83 Å
O ×4 at 0.9572 0.3389 0.9125; neighbours 1 P at 1.52 Å, 1 Eu at 2.35 Å, 2 Na at 2.46 Å
O ×4 at 0.3096 0.2390 0.5882; neighbours 1 P at 1.50 Å, 1 Eu at 2.31 Å, 1 Na at 2.52 Å
O ×4 at 0.4480 0.3208 0.9292; neighbours 1 P at 1.51 Å, 1 Eu at 2.39 Å, 2 Na at 2.40–2.92 Å
Volume 136.3 Å³ per formula unit, formation energy −2.902 eV/atom

### NaEuP4O12
Space group P2_1/c (No. 14), 72 atoms in the conventional cell
Cell: a = 7.158 Å, b = 12.991 Å, c = 12.064 Å, β = 125.84 °
Na ×4 at 0.9355 0.7797 0.9363; neighbours 8 O at 2.34–3.04 Å
Eu ×4 at 0.4628 0.2167 0.9766; neighbours 8 O at 2.34–2.47 Å
P ×4 at 0.5730 0.5898 0.8027; neighbours 4 O at 1.48–1.60 Å
P ×4 at 0.3409 0.6289 0.1940; neighbours 4 O at 1.48–1.59 Å
P ×4 at 0.9952 0.1016 0.2443; neighbours 4 O at 1.49–1.58 Å
P ×4 at 0.8843 0.3856 0.2634; neighbours 4 O at 1.48–1.59 Å
O ×4 at 0.0945 0.1453 0.8982; neighbours 1 P at 1.48 Å, 1 Na at 2.34 Å, 1 Eu at 2.40 Å
O ×4 at 0.2025 0.3333 0.7948; neighbours 1 P at 1.49 Å, 1 Eu at 2.41 Å, 1 Na at 2.45 Å
O ×4 at 0.3239 0.7872 0.6048; neighbours 1 P at 1.49 Å, 1 Eu at 2.43 Å, 1 Na at 2.45 Å
O ×4 at 0.6420 0.6089 0.7100; neighbours 1 P at 1.49 Å, 1 Eu at 2.37 Å
O ×4 at 0.1914 0.6073 0.4050; neighbours 1 P at 1.49 Å, 1 Eu at 2.46 Å, 1 Na at 2.54 Å
O ×4 at 0.7006 0.4207 0.2899; neighbours 2 P at 1.59 Å
O ×4 at 0.6570 0.6626 0.9177; neighbours 1 P at 1.48 Å, 1 Na at 2.41 Å, 1 Eu at 2.47 Å
O ×4 at 0.6525 0.4776 0.8688; neighbours 2 P at 1.59 Å
O ×4 at 0.4761 0.3677 0.6568; neighbours 1 P at 1.48 Å, 1 Eu at 2.39 Å, 1 Na at 2.72 Å
O ×4 at 0.0940 0.6261 0.1655; neighbours 2 P at 1.58 Å, 1 Na at 3.04 Å
O ×4 at 0.0777 0.9869 0.2930; neighbours 2 P at 1.58 Å
O ×4 at 0.7819 0.1903 0.6509; neighbours 1 P at 1.48 Å, 1 Eu at 2.34 Å, 1 Na at 3.01 Å
Volume 227.3 Å³ per formula unit, formation energy −2.717 eV/atom

### NaPrEuWO6
Space group F-43m (No. 216), 40 atoms in the conventional cell
Cell: a = 8.389 Å
Na ×4 at 0.0000 0.0000 0.0000; neighbours 12 O at 2.97 Å
Pr ×4 at 0.7500 0.2500 0.2500; neighbours 6 O at 2.28 Å
Eu ×4 at 0.5000 0.5000 0.5000; neighbours 12 O at 2.97 Å
W ×4 at 0.7500 0.7500 0.2500; neighbours 6 O at 1.91 Å
O ×24 at 0.5223 0.7500 0.2500; neighbours 1 W at 1.91 Å, 1 Pr at 2.28 Å, 2 Na at 2.97 Å, 2 Eu at 2.97 Å
Volume 147.6 Å³ per formula unit, formation energy −2.773 eV/atom

### NaEuRe4O20
Space group P-4n2 (No. 118), 52 atoms in the conventional cell
Cell: a = 12.194 Å, c = 5.667 Å
Na ×2 at 0.5000 0.5000 0.0000; neighbours 8 O at 2.51–2.54 Å
Eu ×2 at 0.5000 0.0000 0.7500; neighbours 8 O at 2.26–2.61 Å
Re ×8 at 0.9160 0.2191 0.9611; neighbours 4 O at 1.71–1.79 Å
O ×8 at 0.6829 0.4558 0.8188; neighbours 1 Re at 1.72 Å, 1 Na at 2.51 Å
O ×8 at 0.8626 0.9800 0.8342; neighbours 1 Re at 1.72 Å, 1 Na at 2.54 Å
O ×8 at 0.6403 0.9512 0.9890; neighbours 1 Re at 1.79 Å, 1 Eu at 2.26 Å
O ×8 at 0.7040 0.2773 0.5121; neighbours 1 Re at 1.71 Å
O ×8 at 0.5741 0.1565 0.0207; neighbours 1 Eu at 2.61 Å
Volume 421.3 Å³ per formula unit, formation energy −1.160 eV/atom